# Relaxed crystal structures (calculated, ±0.05 eV/atom)

MgTi2O4
Space group Pmmn (No. 59), 28 atoms in the conventional cell, origin choice 2
Cell: a = 5.797 Å, b = 10.362 Å, c = 4.979 Å
Mg ×2 at 0.7500 0.2500 0.3263
Mg ×2 at 0.7500 0.7500 0.0462
Ti ×4 at 0.2500 0.9862 0.0453
Ti ×4 at 0.0000 0.0000 0.5000
O ×4 at 0.2500 0.8793 0.3715
O ×4 at 0.2500 0.0972 0.6849
O ×8 at 0.0011 0.1154 0.1514
Volume 74.8 Å³ per formula unit, formation energy −3.015 eV/atom

Li2Ni2TiO5
Space group C2/c (No. 15), 40 atoms in the conventional cell
Cell: a = 4.953 Å, b = 14.637 Å, c = 5.004 Å, β = 108.63 °
Li ×4 at 0.5000 0.9463 0.2500
Li ×4 at 0.0000 0.2509 0.2500
Ti ×4 at 0.5000 0.1464 0.2500
Ni ×4 at 0.0000 0.9513 0.7500
Ni ×4 at 0.5000 0.3477 0.2500
O ×4 at 0.2500 0.2500 0.0000
O ×8 at 0.7461 0.9439 0.9943
O ×8 at 0.7398 0.1486 0.0160
Volume 85.9 Å³ per formula unit, formation energy −2.201 eV/atom

CH4
Space group I-43m (No. 217), 10 atoms in the conventional cell
Cell: a = 4.550 Å
H ×8 at 0.3620 0.6380 0.6380
C ×2 at 0.0000 0.0000 0.0000
Volume 47.1 Å³ per formula unit, formation energy −0.259 eV/atom

YMo6Se8
Space group R-3 (No. 148), 45 atoms in the conventional cell
Cell: a = 9.351 Å, c = 11.788 Å
Y ×3 at 0.0000 0.0000 0.0000
Mo ×18 at 0.3139 0.4930 0.2616
Se ×6 at 0.3333 0.6667 0.4292
Se ×18 at 0.3810 0.0096 0.2494
Volume 297.6 Å³ per formula unit, formation energy −0.834 eV/atom

Na2LiLa3Ti6O18
Space group P1 (No. 1), 30 atoms in the conventional cell
Cell: a = 5.422 Å, b = 5.424 Å, c = 12.219 Å, α = 77.37 °, β = 77.59 °, γ = 89.79 °
Na ×1 at 0.4226 0.9158 0.1560
Na ×1 at 0.2615 0.7400 0.4858
Li ×1 at 0.1738 0.6453 0.7788
La ×1 at 0.7452 0.2408 0.4923
La ×1 at 0.5921 0.0927 0.8328
La ×1 at 0.9189 0.4164 0.1546
Ti ×1 at 0.0112 0.0004 0.9895
Ti ×1 at 0.1794 0.1670 0.6570
Ti ×1 at 0.3422 0.3243 0.3231
Ti ×1 at 0.5047 0.5090 0.9887
Ti ×1 at 0.6957 0.6634 0.6599
Ti ×1 at 0.8446 0.8302 0.3210
O ×1 at 0.1088 0.6173 0.3034
O ×1 at 0.3967 0.9086 0.6381
O ×1 at 0.6128 0.5483 0.3325
O ×1 at 0.1180 0.0285 0.8315
O ×1 at 0.2065 0.2967 0.5003
O ×1 at 0.7258 0.7625 0.0000
O ×1 at 0.7644 0.2721 0.9735
O ×1 at 0.8651 0.9743 0.6673
O ×1 at 0.4501 0.3744 0.1657
O ×1 at 0.5194 0.6229 0.8310
O ×1 at 0.0397 0.1261 0.3281
O ×1 at 0.2193 0.7247 0.0266
O ×1 at 0.2538 0.2331 0.0014
O ×1 at 0.7988 0.7202 0.5010
O ×1 at 0.8664 0.9524 0.1654
O ×1 at 0.4650 0.3782 0.6656
O ×1 at 0.5440 0.0528 0.3608
O ×1 at 0.9368 0.4449 0.7018
Volume 342.1 Å³ per formula unit, formation energy −3.318 eV/atom

Sr5Ca3Co7FeO24
Space group P1 (No. 1), 40 atoms in the conventional cell
Cell: a = 7.576 Å, b = 7.578 Å, c = 7.609 Å, α = 90.00 °, β = 90.03 °, γ = 90.01 °
Sr ×1 at 0.7487 0.7487 0.7494
Sr ×1 at 0.7508 0.2502 0.7591
Sr ×1 at 0.7499 0.7490 0.2445
Sr ×1 at 0.7502 0.2498 0.2523
Sr ×1 at 0.2496 0.7505 0.2404
Ca ×1 at 0.2493 0.7537 0.7440
Ca ×1 at 0.2504 0.2504 0.7711
Ca ×1 at 0.2482 0.2500 0.2536
Fe ×1 at 0.0021 0.0010 0.9997
Co ×1 at 0.0034 0.4990 0.9995
Co ×1 at 0.4961 0.0010 0.9996
Co ×1 at 0.4963 0.4983 0.9999
Co ×1 at 0.0035 0.0013 0.5008
Co ×1 at 0.0022 0.4994 0.5007
Co ×1 at 0.4980 0.0011 0.5001
Co ×1 at 0.4960 0.4989 0.5011
O ×1 at 0.0292 0.0192 0.7563
O ×1 at 0.0205 0.4846 0.7627
O ×1 at 0.4765 0.0153 0.7624
O ×1 at 0.4776 0.4834 0.7601
O ×1 at 0.9865 0.9842 0.2430
O ×1 at 0.9912 0.5125 0.2366
O ×1 at 0.5128 0.9872 0.2357
O ×1 at 0.5083 0.5131 0.2389
O ×1 at 0.7555 0.9730 0.9817
O ×1 at 0.7494 0.5297 0.9855
O ×1 at 0.2468 0.0420 0.0244
O ×1 at 0.2504 0.4525 0.0206
O ×1 at 0.7347 0.0057 0.5132
O ×1 at 0.7643 0.4948 0.5103
O ×1 at 0.2647 0.9966 0.4840
O ×1 at 0.2360 0.5036 0.4885
O ×1 at 0.0379 0.7557 0.9779
O ×1 at 0.9718 0.2448 0.0131
O ×1 at 0.4583 0.7484 0.9783
O ×1 at 0.5334 0.2507 0.0109
O ×1 at 0.0008 0.7645 0.5157
O ×1 at 0.0098 0.2364 0.4850
O ×1 at 0.4988 0.7368 0.5134
O ×1 at 0.4897 0.2629 0.4862
Volume 436.8 Å³ per formula unit, formation energy −1.935 eV/atom